# Relaxed crystal structure (computed, from a machine-learned potential, ±0.05 eV/atom)

### Tb5BSi3
Space group P6_3/mcm (No. 193), 18 atoms in the conventional cell
Cell: a = 8.532 Å, c = 6.299 Å
Tb ×4 at 0.3333 0.6667 0.5000; neighbours 6 Si at 3.05 Å, 8 Tb at 3.15–3.66 Å
Tb ×6 at 0.7579 0.0000 0.2500; neighbours 2 B at 2.60 Å, 5 Si at 2.97–3.42 Å, 10 Tb at 3.58–3.77 Å
Si ×6 at 0.3987 0.0000 0.2500; neighbours 9 Tb at 2.97–3.42 Å
B ×2 at 0.0000 0.0000 0.5000; neighbours 6 Tb at 2.60 Å
Volume 198.5 Å³ per formula unit, formation energy -0.600 eV/atom